# Crystal structures (calculated, from a machine-learned potential, ±0.7 kcal/mol per atom)

Ni13Si2Sb2O28
Space group P-1 (No. 2), 45 atoms in the conventional cell
Cell: a = 5.416 Å, b = 8.340 Å, c = 10.855 Å, α = 85.77 °, β = 77.64 °, γ = 79.81 °
Si ×2 at 0.7717 0.6845 0.9966
Ni ×2 at 0.3595 0.3889 0.6984
Ni ×2 at 0.2130 0.6382 0.1498
Ni ×2 at 0.9264 0.6369 0.6903
Ni ×2 at 0.2868 0.9981 0.4321
Ni ×2 at 0.6546 0.3466 0.1410
Ni ×1 at 0.0000 0.0000 0.0000
Ni ×2 at 0.4332 0.9907 0.1500
Sb ×2 at 0.8634 0.9824 0.2939
O ×2 at 0.9794 0.5902 0.2983
O ×2 at 0.3298 0.5626 0.4099
O ×2 at 0.0689 0.6441 0.0013
O ×2 at 0.6905 0.8808 0.9985
O ×2 at 0.4126 0.8958 0.5733
O ×2 at 0.7318 0.1080 0.1539
O ×2 at 0.5926 0.6059 0.1195
O ×2 at 0.7392 0.3844 0.2946
O ×2 at 0.9889 0.1233 0.5643
O ×2 at 0.1292 0.8762 0.1564
O ×2 at 0.2846 0.3803 0.1324
O ×2 at 0.5831 0.8498 0.2966
O ×2 at 0.8480 0.8794 0.7010
O ×2 at 0.7101 0.5873 0.5831
Volume 471.0 Å³ per formula unit, formation energy -1322 kcal/mol

---

Cs3AgAs4Se8
Space group C2/c (No. 15), 128 atoms in the conventional cell
Cell: a = 24.887 Å, b = 8.079 Å, c = 22.487 Å, β = 116.64 °
Cs ×4 at 0.7500 0.7500 0.5000
Cs ×8 at 0.6995 0.1461 0.2363
Cs ×8 at 0.9278 0.6782 0.4999
Cs ×4 at 0.0000 0.7460 0.2500
Ag ×8 at 0.7455 0.1479 0.4136
As ×8 at 0.6329 0.6705 0.1173
As ×8 at 0.1553 0.9803 0.3189
As ×8 at 0.1535 0.7986 0.4663
As ×8 at 0.0470 0.2640 0.2011
Se ×8 at 0.0504 0.0428 0.1285
Se ×8 at 0.8101 0.9385 0.3839
Se ×8 at 0.0736 0.2213 0.9985
Se ×8 at 0.1384 0.5721 0.3958
Se ×8 at 0.1078 0.0316 0.3911
Se ×8 at 0.7594 0.4591 0.3847
Se ×8 at 0.6524 0.7603 0.2835
Se ×8 at 0.0492 0.5040 0.1461
Volume 505.2 Å³ per formula unit, formation energy -225 kcal/mol

---

Li9Co5Mn2O16
Space group C2/m (No. 12), 64 atoms in the conventional cell
Cell: a = 14.762 Å, b = 2.815 Å, c = 12.486 Å, β = 91.27 °
Li ×4 at 0.5546 0.0000 0.1924
Li ×4 at 0.3149 0.5000 0.9409
Li ×4 at 0.5542 0.5000 0.6583
Li ×4 at 0.3197 0.0000 0.4494
Li ×2 at 0.5000 0.0000 0.5000
Mn ×4 at 0.7493 0.0000 0.2499
Co ×2 at 0.5000 0.5000 0.0000
Co ×4 at 0.6218 0.5000 0.3751
Co ×4 at 0.3756 0.0000 0.1244
O ×4 at 0.6648 0.5000 0.2201
O ×4 at 0.4128 0.0000 0.9793
O ×4 at 0.6632 0.0000 0.7291
O ×4 at 0.5400 0.0000 0.3441
O ×4 at 0.2878 0.5000 0.1016
O ×4 at 0.5383 0.5000 0.8555
O ×4 at 0.4003 0.5000 0.4809
O ×4 at 0.2859 0.0000 0.6093
Volume 259.3 Å³ per formula unit, formation energy -1368 kcal/mol

---

MgTi3V5O16
Space group P1 (No. 1), 25 atoms in the conventional cell
Cell: a = 5.782 Å, b = 5.818 Å, c = 9.211 Å, α = 89.13 °, β = 89.21 °, γ = 60.47 °
Mg ×1 at 0.8156 0.8283 0.0513
Ti ×1 at 0.8146 0.3207 0.7986
Ti ×1 at 0.3475 0.8674 0.7897
Ti ×1 at 0.1534 0.1749 0.2647
V ×1 at 0.6625 0.6664 0.5129
V ×1 at 0.8909 0.7798 0.7527
V ×1 at 0.3318 0.3530 0.0158
V ×1 at 0.1732 0.6674 0.3111
V ×1 at 0.6517 0.1829 0.3098
O ×1 at 0.8138 0.3296 0.3967
O ×1 at 0.5337 0.5231 0.6738
O ×1 at 0.6976 0.6703 0.8937
O ×1 at 0.0182 0.0108 0.6841
O ×1 at 0.9790 0.9899 0.1867
O ×1 at 0.3162 0.8269 0.3981
O ×1 at 0.9901 0.5115 0.6503
O ×1 at 0.5446 0.9531 0.6567
O ×1 at 0.1764 0.1780 0.8966
O ×1 at 0.8127 0.8305 0.3939
O ×1 at 0.4731 0.0387 0.1591
O ×1 at 0.0195 0.4902 0.1604
O ×1 at 0.3052 0.3207 0.3957
O ×1 at 0.6832 0.1502 0.9077
O ×1 at 0.4627 0.4764 0.1738
O ×1 at 0.1666 0.6820 0.9006
Volume 269.6 Å³ per formula unit, formation energy -1592 kcal/mol

---

S
Space group C222_1 (No. 20), 8 atoms in the conventional cell
Cell: a = 5.218 Å, b = 8.000 Å, c = 4.681 Å
S ×8 at 0.6717 0.5981 0.8473
Volume 24.4 Å³ per formula unit, formation energy 1 kcal/mol

---

Ag2MgO4
Space group Fd-3m (No. 227), 56 atoms in the conventional cell, origin choice 2
Cell: a = 8.833 Å
Mg ×8 at 0.6250 0.1250 0.1250
Ag ×16 at 0.2500 0.7500 0.5000
O ×32 at 0.7450 0.0050 0.5050
Volume 86.2 Å³ per formula unit, formation energy -90 kcal/mol


# Crystal structures (±1.2 kcal/mol per atom)

K3Nb
Space group P6_3/mmc (No. 194), 8 atoms in the conventional cell
Cell: a = 8.162 Å, c = 6.546 Å
K ×6 at 0.3551 0.1775 0.7500; neighbours 8 K at 3.81–4.35 Å, 4 Nb at 3.95–4.08 Å
Nb ×2 at 0.6667 0.3333 0.2500; neighbours 12 K at 3.95–4.08 Å
Volume 188.8 Å³ per formula unit, formation energy 116 kcal/mol
Same arrangement of atoms: Tc3Co, NaGd3, Ag3Hg, Eu3Cr

La2RhSi3
Space group P6/mmm (No. 191), 12 atoms in the conventional cell
Cell: a = 8.276 Å, c = 4.293 Å
La ×1 at 0.0000 0.0000 0.5000; neighbours 12 Si at 3.21 Å, 8 La at 4.14–4.29 Å
La ×3 at 0.5000 0.0000 0.5000; neighbours 4 Rh at 3.21 Å, 8 Si at 3.21 Å, 8 La at 4.14–4.29 Å
Si ×6 at 0.8334 0.6668 0.0000; neighbours 2 Si at 2.39 Å, 1 Rh at 2.39 Å, 6 La at 3.21 Å
Rh ×2 at 0.6667 0.3333 0.0000; neighbours 3 Si at 2.39 Å, 6 La at 3.21 Å
Volume 127.3 Å³ per formula unit, formation energy -130 kcal/mol
Same arrangement of atoms: Y2PdSi3, Ho2PdSi3, Pr2PdSi3, Tb2PdSi3

K5Nb16O20F8
Space group I4mm (No. 107), 98 atoms in the conventional cell
Cell: a = 5.805 Å, c = 43.575 Å
K ×4 at 0.0000 0.5000 0.1534; neighbours 5 F at 2.52–2.90 Å, 4 O at 2.92 Å
K ×4 at 0.0000 0.5000 0.3496; neighbours 5 F at 2.45–2.91 Å, 4 O at 3.07 Å
K ×2 at 0.5000 0.5000 0.0938; neighbours 5 F at 2.60–2.90 Å, 4 O at 2.83 Å
Nb ×2 at 0.0000 0.0000 0.2027; neighbours 4 O at 2.05 Å, 1 F at 2.08 Å, 4 Nb at 2.89 Å
Nb ×2 at 0.5000 0.5000 0.2028; neighbours 4 O at 2.05 Å, 1 F at 2.14 Å, 4 Nb at 2.88 Å
Nb ×2 at 0.0000 0.0000 0.2962; neighbours 4 O at 2.05 Å, 1 F at 2.06 Å, 4 Nb at 2.90 Å
Nb ×2 at 0.5000 0.5000 0.2962; neighbours 4 O at 2.05 Å, 1 F at 2.06 Å, 4 Nb at 2.90 Å
Nb ×8 at 0.7501 0.7501 0.0005; neighbours 4 O at 2.05–2.09 Å
Nb ×4 at 0.0000 0.5000 0.0480; neighbours 4 O at 2.05 Å, 1 F at 2.07 Å
Nb ×4 at 0.0000 0.5000 0.4510; neighbours 1 F at 1.97 Å, 4 O at 2.05 Å
Nb ×8 at 0.2501 0.2501 0.2493; neighbours 4 O at 2.05–2.10 Å, 4 Nb at 2.88–2.90 Å
O ×8 at 0.2501 0.2501 0.2011; neighbours 3 Nb at 2.05–2.10 Å, 2 K at 2.92 Å
O ×8 at 0.2500 0.2500 0.2973; neighbours 3 Nb at 2.05–2.09 Å, 2 K at 3.07 Å
O ×8 at 0.7467 0.2533 0.0485; neighbours 3 Nb at 2.05–2.09 Å, 1 K at 2.83 Å
O ×8 at 0.7500 0.2500 0.4528; neighbours 3 Nb at 2.05–2.08 Å
O ×2 at 0.5000 0.5000 0.0004; neighbours 4 Nb at 2.05 Å
O ×2 at 0.0000 0.0000 0.0006; neighbours 4 Nb at 2.05 Å
O ×4 at 0.0000 0.5000 0.2491; neighbours 4 Nb at 2.05 Å
F ×4 at 0.0000 0.5000 0.0956; neighbours 1 Nb at 2.07 Å, 3 K at 2.52–2.90 Å
F ×4 at 0.0000 0.5000 0.4058; neighbours 1 Nb at 1.97 Å, 1 K at 2.45 Å
F ×2 at 0.0000 0.0000 0.1550; neighbours 1 Nb at 2.08 Å, 4 K at 2.90 Å
F ×2 at 0.5000 0.5000 0.1536; neighbours 1 Nb at 2.14 Å, 5 K at 2.60–2.90 Å
F ×2 at 0.0000 0.0000 0.3436; neighbours 1 Nb at 2.06 Å, 4 K at 2.91 Å
F ×2 at 0.5000 0.5000 0.3436; neighbours 1 Nb at 2.06 Å, 4 K at 2.91 Å
Volume 734.2 Å³ per formula unit, formation energy -2918 kcal/mol

RbCrS2O20
Space group P1 (No. 1), 96 atoms in the conventional cell
Cell: a = 11.115 Å, b = 11.700 Å, c = 12.718 Å, α = 86.78 °, β = 84.06 °, γ = 85.09 °
Rb: neighbours 9 to 11 O at 2.83–3.75 Å
Cr: neighbours 5 to 6 O at 1.57–2.50 Å
S: neighbours 3 to 4 O at 1.41–1.64 Å
O: neighbours 0 to 1 S at 1.41–1.64 Å, 0 to 2 Rb at 2.83–3.75 Å, 0 to 1 Cr at 1.57–2.50 Å, 0 to 1 O at 1.20–1.45 Å
Volume 409.3 Å³ per formula unit, formation energy -422 kcal/mol

K8LaP4S16
Space group C2 (No. 5), 58 atoms in the conventional cell
Cell: a = 20.707 Å, b = 8.622 Å, c = 9.578 Å, β = 113.98 °
K ×4 at 0.7575 0.9746 0.2578; neighbours 7 S at 3.18–3.44 Å
K ×4 at 0.7111 0.4958 0.2017; neighbours 8 S at 3.22–3.56 Å
K ×4 at 0.6056 0.1230 0.3795; neighbours 7 S at 3.06–3.34 Å
K ×4 at 0.9413 0.3746 0.1587; neighbours 7 S at 3.13–3.47 Å
La ×2 at 0.0000 0.0065 0.5000; neighbours 8 S at 2.93–3.04 Å
P ×4 at 0.8671 0.2097 0.6026; neighbours 4 S at 2.03–2.04 Å
P ×4 at 0.6114 0.2977 0.8682; neighbours 4 S at 2.03–2.06 Å
S ×4 at 0.9253 0.3044 0.4959; neighbours 1 P at 2.04 Å, 1 La at 2.99 Å, 3 K at 3.16–3.43 Å
S ×4 at 0.5545 0.2000 0.6612; neighbours 1 P at 2.03 Å, 1 La at 3.04 Å, 3 K at 3.24–3.34 Å
S ×4 at 0.5713 0.2292 0.0228; neighbours 1 P at 2.06 Å, 3 K at 3.32–3.54 Å
S ×4 at 0.8967 0.3105 0.8106; neighbours 1 P at 2.03 Å, 5 K at 3.13–3.49 Å
S ×4 at 0.7622 0.2477 0.4855; neighbours 1 P at 2.03 Å, 5 K at 3.17–3.56 Å
S ×4 at 0.7125 0.2206 0.9632; neighbours 1 P at 2.03 Å, 4 K at 3.28–3.35 Å
S ×4 at 0.8919 0.0306 0.1718; neighbours 1 P at 2.04 Å, 1 La at 3.04 Å, 3 K at 3.16–3.35 Å
S ×4 at 0.6094 0.4783 0.3809; neighbours 1 P at 2.04 Å, 1 La at 2.93 Å, 3 K at 3.06–3.44 Å
Volume 781.2 Å³ per formula unit, formation energy -751 kcal/mol

Ce3I
Space group P6_3/mmc (No. 194), 8 atoms in the conventional cell
Cell: a = 6.784 Å, c = 5.659 Å
Ce ×6 at 0.3373 0.1686 0.7500; neighbours 4 I at 3.39–3.43 Å
I ×2 at 0.6667 0.3333 0.2500; neighbours 12 Ce at 3.39–3.43 Å
Volume 112.8 Å³ per formula unit, formation energy -27 kcal/mol

CdMnS2
Space group P3m1 (No. 156), 4 atoms in the conventional cell
Cell: a = 4.060 Å, c = 6.582 Å
Mn ×1 at 0.0000 0.0000 0.0042; neighbours 4 S at 2.44–2.45 Å
Cd ×1 at 0.6667 0.3333 0.4977; neighbours 4 S at 2.51–2.53 Å
S ×1 at 0.6667 0.3333 0.1140; neighbours 3 Mn at 2.45 Å, 1 Cd at 2.53 Å
S ×1 at 0.0000 0.0000 0.6342; neighbours 1 Mn at 2.44 Å, 3 Cd at 2.51 Å
Volume 93.9 Å³ per formula unit, formation energy -88 kcal/mol
Same arrangement of atoms: CuInS2, ZnGeN2, BeSiN2, Li2IBr

Mg2Si3
Space group C2/m (No. 12), 20 atoms in the conventional cell
Cell: a = 11.020 Å, b = 3.635 Å, c = 10.069 Å, β = 117.74 °
Mg ×4 at 0.3835 0.5000 0.6026; neighbours 8 Si at 2.81–3.04 Å, 4 Mg at 3.25–3.39 Å
Mg ×4 at 0.6119 0.0000 0.8979; neighbours 6 Si at 2.65–3.09 Å, 4 Mg at 3.31–3.39 Å
Si ×4 at 0.3852 0.5000 0.8986; neighbours 3 Si at 2.40–2.50 Å, 6 Mg at 2.73–3.09 Å
Si ×4 at 0.2601 0.0000 0.7153; neighbours 4 Si at 2.47–2.50 Å, 3 Mg at 2.81–2.83 Å
Si ×4 at 0.0886 0.5000 0.6239; neighbours 3 Si at 2.35–2.47 Å, 5 Mg at 2.65–3.04 Å
Volume 89.2 Å³ per formula unit, formation energy 16 kcal/mol